## Crystal structure (computed, machine-learned potential, ±0.7 kcal/mol per atom)

### NiMn2O14
Space group P1 (No. 1), 17 atoms in the conventional cell
Cell: a = 5.007 Å, b = 7.143 Å, c = 7.954 Å, α = 114.48 °, β = 93.50 °, γ = 102.55 °
Mn ×1 at 0.6116 0.6282 0.3114; neighbours 4 O at 1.58–1.84 Å
Mn ×1 at 0.9247 0.4240 0.6780; neighbours 4 O at 1.58–1.66 Å
Ni ×1 at 0.5286 0.6855 0.9456; neighbours 4 O at 1.87–1.95 Å
O ×1 at 0.8250 0.7980 0.4927; neighbours 1 Mn at 1.58 Å
O ×1 at 0.3073 0.9023 0.2846; neighbours 2 O at 1.30–1.42 Å
O ×1 at 0.7243 0.6275 0.1177; neighbours 1 Mn at 1.67 Å, 1 Ni at 1.87 Å
O ×1 at 0.5085 0.3934 0.2935; neighbours 1 Mn at 1.59 Å
O ×1 at 0.7160 0.1993 0.6257; neighbours 1 Mn at 1.58 Å
O ×1 at 0.7636 0.6150 0.7622; neighbours 1 Mn at 1.66 Å, 1 Ni at 1.90 Å
O ×1 at 0.1865 0.4649 0.8368; neighbours 1 Mn at 1.65 Å, 1 Ni at 1.92 Å
O ×1 at 0.0388 0.4313 0.4986; neighbours 1 Mn at 1.59 Å
O ×1 at 0.9169 0.0824 0.0915; neighbours 1 O at 1.21 Å
O ×1 at 0.9165 0.2252 0.0477; neighbours 1 O at 1.21 Å
O ×1 at 0.2922 0.7145 0.3096; neighbours 1 O at 1.42 Å, 1 Mn at 1.84 Å
O ×1 at 0.3062 0.0326 0.8150; neighbours 1 O at 1.21 Å
O ×1 at 0.3715 0.8944 0.1268; neighbours 1 O at 1.30 Å, 1 Ni at 1.95 Å
O ×1 at 0.4039 0.8817 0.7627; neighbours 1 O at 1.21 Å
Volume 249.0 Å³ per formula unit, formation energy -195 kcal/mol